Relaxed crystal structures (computed, machine-learned potential, ±0.05 eV per atom)

### LiGd2Al
Space group Fm-3m (No. 225), 16 atoms in the conventional cell
Cell: a = 7.319 Å
Li ×4; neighbours 8 Gd at 3.17 Å
Gd ×8; neighbours 4 Al at 3.17 Å, 4 Li at 3.17 Å, 6 Gd at 3.66 Å
Al ×4; neighbours 8 Gd at 3.17 Å
Volume 98.0 Å³ per formula unit, formation energy -0.90 eV per formula unit
Same arrangement of atoms: Pr2HgSn, Sc2PdZn, Yb2CdTl, Sr2CdPb

---

### Ca2Ni2SF6
Space group Cc (No. 9), 44 atoms in the conventional cell
Cell: a = 11.006 Å, b = 10.911 Å, c = 7.534 Å, β = 133.02 °
Ca ×4; neighbours 3 F at 2.20–2.41 Å, 2 S at 2.53–2.55 Å
Ca ×4; neighbours 3 F at 2.20–2.37 Å, 2 S at 2.51–2.53 Å
Ni ×4; neighbours 6 F at 1.97–2.07 Å
Ni ×4; neighbours 6 F at 2.03–2.16 Å
S ×4; neighbours 4 Ca at 2.51–2.55 Å
F ×4; neighbours 2 Ni at 2.04–2.10 Å, 1 Ca at 2.41 Å
F ×4; neighbours 2 Ni at 1.97 Å, 1 Ca at 2.20 Å
F ×4; neighbours 2 Ni at 2.03–2.06 Å, 1 Ca at 2.34 Å
F ×4; neighbours 2 Ni at 2.07–2.10 Å, 1 Ca at 2.37 Å
F ×4; neighbours 2 Ni at 2.14–2.16 Å, 1 Ca at 2.34 Å
F ×4; neighbours 2 Ni at 2.03–2.06 Å, 1 Ca at 2.20 Å
Volume 165.4 Å³ per formula unit, formation energy -29.20 eV per formula unit

---

### BaAlSn
Space group P-6m2 (No. 187), 3 atoms in the conventional cell
Cell: a = 4.609 Å, c = 5.097 Å
Ba ×1; neighbours 6 Sn at 3.68 Å, 6 Al at 3.68 Å, 8 Ba at 4.61–5.10 Å
Al ×1; neighbours 3 Sn at 2.66 Å, 6 Ba at 3.68 Å
Sn ×1; neighbours 3 Al at 2.66 Å, 6 Ba at 3.68 Å
Volume 93.8 Å³ per formula unit, formation energy -1.71 eV per formula unit
Same arrangement of atoms: SrGaSi, BaPtSb

---

### Na4Ag2NiN5S8O12
Space group P1 (No. 1), 32 atoms in the conventional cell
Cell: a = 5.993 Å, b = 10.043 Å, c = 10.397 Å, α = 87.90 °, β = 74.31 °, γ = 77.97 °
Na ×1; neighbours 4 O at 2.25–2.36 Å, 1 N at 2.57 Å, 1 S at 3.37 Å
Na ×1; neighbours 4 O at 2.31–2.56 Å, 1 S at 3.10 Å
Na ×1; neighbours 5 O at 2.30–2.63 Å
Na ×1; neighbours 5 O at 2.31–2.50 Å, 1 N at 2.74 Å, 1 S at 3.38 Å
Ni ×1; neighbours 5 N at 1.67–2.08 Å, 1 O at 1.95 Å
Ag ×1; neighbours 4 S at 2.37–2.56 Å
Ag ×1; neighbours 4 S at 2.52–2.70 Å
S ×1; neighbours 1 S at 2.02 Å, 2 Ag at 2.56–2.70 Å, 1 Na at 3.10 Å
S ×1; neighbours 1 S at 2.10 Å, 2 Ag at 2.41–2.52 Å, 1 Na at 3.37 Å
S ×1; neighbours 1 S at 2.10 Å, 2 Ag at 2.37–2.68 Å, 1 Na at 3.38 Å
S ×1; neighbours 1 S at 2.09 Å, 2 Ag at 2.37–2.57 Å
S ×1; neighbours 3 O at 1.44–1.51 Å, 1 S at 2.02 Å
S ×1; neighbours 3 O at 1.44–1.46 Å, 1 S at 2.10 Å
S ×1; neighbours 3 O at 1.44–1.46 Å, 1 S at 2.10 Å
S ×1; neighbours 3 O at 1.44 Å, 1 S at 2.09 Å
N ×1; neighbours 1 Ni at 1.67 Å, 1 Na at 2.74 Å
N ×1; neighbours 2 N at 1.42 Å, 1 Ni at 1.91 Å
N ×1; neighbours 2 N at 1.37 Å, 1 Ni at 2.08 Å, 1 Na at 2.57 Å
N ×1; neighbours 2 N at 1.38–1.42 Å, 1 Ni at 1.98 Å
N ×1; neighbours 2 N at 1.37–1.42 Å, 1 Ni at 2.01 Å
O ×1; neighbours 1 S at 1.44 Å, 1 Na at 2.32 Å
O ×1; neighbours 1 S at 1.44 Å, 1 Na at 2.30 Å
O ×1; neighbours 1 S at 1.44 Å, 1 Na at 2.25 Å
O ×1; neighbours 1 S at 1.44 Å, 1 Na at 2.31 Å
O ×1; neighbours 1 S at 1.51 Å, 1 Ni at 1.95 Å, 1 Na at 2.56 Å
O ×1; neighbours 1 S at 1.46 Å, 2 Na at 2.32–2.36 Å
O ×1; neighbours 1 S at 1.46 Å, 2 Na at 2.31–2.41 Å
O ×1; neighbours 1 S at 1.46 Å, 2 Na at 2.30–2.46 Å
O ×1; neighbours 1 S at 1.45 Å, 1 Na at 2.30 Å
O ×1; neighbours 1 S at 1.46 Å, 2 Na at 2.32–2.48 Å
O ×1; neighbours 1 S at 1.45 Å, 2 Na at 2.36–2.50 Å
O ×1; neighbours 1 S at 1.45 Å, 2 Na at 2.41–2.63 Å
Volume 589.1 Å³ per formula unit, formation energy -21.37 eV per formula unit

---

### Mg3Si2O9
Space group Cmc2_1 (No. 36), 56 atoms in the conventional cell
Cell: a = 9.732 Å, b = 5.162 Å, c = 13.352 Å
Mg ×4; neighbours 6 O at 2.01–2.35 Å
Mg ×8; neighbours 6 O at 1.92–2.21 Å
Si ×8; neighbours 4 O at 1.62–1.66 Å
O ×4; neighbours 2 Si at 1.66 Å
O ×8; neighbours 2 Si at 1.63 Å
O ×8; neighbours 1 Si at 1.62 Å, 3 Mg at 2.00–2.21 Å
O ×4; neighbours 1 O at 1.58 Å, 3 Mg at 1.95–2.35 Å
O ×4; neighbours 1 O at 1.58 Å, 3 Mg at 1.92–2.08 Å
O ×8; neighbours 3 Mg at 1.93–2.03 Å
Volume 167.7 Å³ per formula unit, formation energy -33.30 eV per formula unit

---

### BeZrSi
Space group P6_3/mmc (No. 194), 6 atoms in the conventional cell
Cell: a = 3.713 Å, c = 7.199 Å
Zr ×2; neighbours 6 Be at 2.80 Å, 6 Si at 2.80 Å, 8 Zr at 3.60–3.71 Å
Be ×2; neighbours 3 Si at 2.14 Å, 6 Zr at 2.80 Å
Si ×2; neighbours 3 Be at 2.14 Å, 6 Zr at 2.80 Å
Volume 43.0 Å³ per formula unit, formation energy -2.34 eV per formula unit
Same arrangement of atoms: PrPdP, CeCuGe, BaCdGe, BaHgSn

---

### Tl2C3O4
Space group C2 (No. 5), 36 atoms in the conventional cell
Cell: a = 12.799 Å, b = 6.604 Å, c = 7.087 Å, β = 106.55 °
Tl ×4; neighbours 5 O at 2.55–2.91 Å
Tl ×4; neighbours 5 O at 2.65–2.86 Å
C ×4; neighbours 2 C at 1.21–1.47 Å
C ×2; neighbours 2 O at 1.26 Å, 1 C at 1.55 Å
C ×2; neighbours 2 O at 1.26 Å, 1 C at 1.55 Å
C ×4; neighbours 2 O at 1.25 Å, 1 C at 1.47 Å
O ×4; neighbours 1 C at 1.25 Å, 3 Tl at 2.67–2.88 Å
O ×4; neighbours 1 C at 1.26 Å, 2 Tl at 2.55–2.68 Å
O ×4; neighbours 1 C at 1.26 Å, 3 Tl at 2.82–2.91 Å
O ×4; neighbours 1 C at 1.26 Å, 2 Tl at 2.65 Å
Volume 143.6 Å³ per formula unit, formation energy -7.70 eV per formula unit

---

### LiAl2BrO6
Space group P6_3/mcm (No. 193), 20 atoms in the conventional cell
Cell: a = 5.680 Å, c = 10.088 Å
Li ×2; neighbours 2 Br at 2.52 Å
Al ×4; neighbours 6 O at 1.83 Å
Br ×2; neighbours 2 Li at 2.52 Å
O ×12; neighbours 2 Al at 1.83 Å
Volume 140.9 Å³ per formula unit, formation energy -15.63 eV per formula unit

Relaxed crystal structures (±1.2 kcal/mol per atom)

Ba8Au3Si43
Space group R32 (No. 155), 162 atoms in the conventional cell
Cell: a = 14.642 Å, c = 17.909 Å
Ba ×6 at 0.0000 0.0000 0.2498; neighbours 20 Si at 3.29–3.41 Å
Ba ×9 at 0.2384 0.0000 0.5000; neighbours 20 Si at 3.42–4.00 Å, 2 Au at 3.57 Å, 2 Ba at 5.17 Å
Ba ×9 at 0.4049 0.3333 0.3333; neighbours 20 Si at 3.39–4.00 Å, 2 Au at 3.58 Å, 2 Ba at 5.17 Å
Si ×6 at 0.0000 0.0000 0.4333; neighbours 4 Si at 2.38 Å, 4 Ba at 3.29–3.69 Å
Si ×6 at 0.0000 0.0000 0.0644; neighbours 4 Si at 2.31–2.39 Å, 4 Ba at 3.32–4.00 Å
Si ×18 at 0.2460 0.1228 0.1868; neighbours 4 Si at 2.33–2.39 Å, 4 Ba at 3.32–4.00 Å
Si ×18 at 0.7534 0.8757 0.3097; neighbours 4 Si at 2.36–2.39 Å, 4 Ba at 3.31–3.86 Å
Si ×18 at 0.1633 0.1421 0.3904; neighbours 3 Si at 2.38–2.47 Å, 1 Au at 2.43 Å, 4 Ba at 3.38–3.86 Å
Si ×18 at 0.5019 0.1922 0.4407; neighbours 4 Si at 2.38–2.44 Å, 3 Ba at 3.41–3.62 Å
Si ×18 at 0.2438 0.0631 0.3112; neighbours 4 Si at 2.38–2.47 Å, 3 Ba at 3.39–3.50 Å
Si ×18 at 0.8475 0.5767 0.5195; neighbours 3 Si at 2.38–2.44 Å, 1 Au at 2.43 Å, 4 Ba at 3.40–3.89 Å
Si ×9 at 0.9171 0.3333 0.3333; neighbours 4 Si at 2.41 Å, 4 Ba at 3.74 Å
Au ×9 at 0.7508 0.0000 0.5000; neighbours 4 Si at 2.43 Å, 4 Ba at 3.57 Å
Volume 1108.3 Å³ per formula unit, formation energy -287 kcal/mol
Same arrangement of atoms: Ba8Ni3Si43

KScH2As2O8
Space group C2/c (No. 15), 56 atoms in the conventional cell
Cell: a = 8.330 Å, b = 10.550 Å, c = 9.164 Å, β = 109.71 °
K ×4 at 0.2500 0.7500 0.0000; neighbours 8 O at 2.68–3.27 Å
Sc ×4 at 0.0000 0.1391 0.7500; neighbours 6 O at 2.06–2.11 Å
As ×8 at 0.7240 0.4023 0.6401; neighbours 4 O at 1.66–1.73 Å
H ×8 at 0.8203 0.4844 0.4579; neighbours 1 O at 0.99 Å
O ×8 at 0.8156 0.2729 0.7347; neighbours 1 As at 1.66 Å, 1 Sc at 2.06 Å, 1 K at 2.68 Å
O ×8 at 0.6834 0.4962 0.7702; neighbours 1 As at 1.67 Å, 1 Sc at 2.11 Å, 1 K at 3.27 Å
O ×8 at 0.0520 0.8642 0.4902; neighbours 1 As at 1.67 Å, 1 Sc at 2.09 Å, 1 K at 2.82 Å
O ×8 at 0.8639 0.4848 0.5725; neighbours 1 H at 0.99 Å, 1 As at 1.73 Å, 1 K at 2.96 Å
Volume 189.5 Å³ per formula unit, formation energy -657 kcal/mol

Dy3Ge4
Space group Cmcm (No. 63), 28 atoms in the conventional cell
Cell: a = 4.038 Å, b = 10.578 Å, c = 14.128 Å
Dy ×8 at 0.0000 0.1700 0.0970; neighbours 9 Ge at 2.95–3.75 Å, 9 Dy at 3.71–4.52 Å
Dy ×4 at 0.0000 0.4551 0.2500; neighbours 9 Ge at 2.88–3.56 Å, 8 Dy at 3.71–4.04 Å
Ge ×4 at 0.5000 0.2271 0.2500; neighbours 2 Ge at 2.58 Å, 7 Dy at 2.88–3.14 Å
Ge ×8 at 0.5000 0.3811 0.1085; neighbours 3 Ge at 2.58–2.83 Å, 6 Dy at 2.95–3.06 Å
Ge ×4 at 0.5000 0.0000 0.0000; neighbours 4 Ge at 2.83 Å, 8 Dy at 3.03–3.75 Å
Volume 150.8 Å³ per formula unit, formation energy -140 kcal/mol